Crystal structure (calculated, from a machine-learned potential, ±5 kJ/mol per atom)

Gd2ReC2
Space group Pnma (No. 62), 20 atoms in the conventional cell
Cell: a = 6.564 Å, b = 5.163 Å, c = 9.928 Å
Gd ×4 at 0.4690 0.2500 0.7825; neighbours 4 C at 2.54–2.72 Å, 5 Re at 3.18–3.72 Å, 8 Gd at 3.35–3.72 Å
Gd ×4 at 0.8148 0.2500 0.0539; neighbours 5 C at 2.53–2.60 Å, 5 Re at 3.09–3.62 Å, 8 Gd at 3.49–3.72 Å
Re ×4 at 0.2765 0.2500 0.1355; neighbours 3 C at 1.92–2.04 Å, 10 Gd at 3.09–3.72 Å
C ×4 at 0.0428 0.2500 0.2591; neighbours 2 Re at 1.96–2.04 Å, 4 Gd at 2.53–2.59 Å
C ×4 at 0.6799 0.2500 0.5468; neighbours 1 Re at 1.92 Å, 5 Gd at 2.54–2.72 Å
Volume 84.1 Å³ per formula unit, formation energy -206 kJ/mol